Crystal structure (computed, machine-learned potential, ±0.03 eV/atom)

MgCO3
Space group C222_1 (No. 20), 20 atoms in the conventional cell
Cell: a = 5.748 Å, b = 8.370 Å, c = 3.602 Å
Mg ×4; neighbours 6 O at 2.08–2.49 Å
C ×4; neighbours 4 O at 1.34–1.43 Å
O ×8; neighbours 1 C at 1.34 Å, 2 Mg at 2.08–2.14 Å
O ×4; neighbours 2 C at 1.43 Å, 2 Mg at 2.49 Å
Volume 43.3 Å³ per formula unit, formation energy −1.934 eV/atom